Crystal structures (calculated, machine-learned potential, ±6 kJ/mol per atom)

### Li2SnP4O12
Space group P-1 (No. 2), 38 atoms in the conventional cell
Cell: a = 7.220 Å, b = 8.809 Å, c = 9.161 Å, α = 117.03 °, β = 90.41 °, γ = 92.18 °
Li ×2 at 0.7075 0.5987 0.3801; neighbours 3 O at 1.84–1.89 Å
Li ×2 at 0.3247 0.4127 0.9479; neighbours 4 O at 1.95–1.99 Å
Sn ×2 at 0.6986 0.7801 0.8114; neighbours 4 O at 2.11–2.68 Å
P ×2 at 0.7041 0.2141 0.9414; neighbours 4 O at 1.48–1.60 Å
P ×2 at 0.1513 0.8881 0.8153; neighbours 4 O at 1.49–1.59 Å
P ×2 at 0.9364 0.3721 0.7797; neighbours 4 O at 1.49–1.60 Å
P ×2 at 0.3000 0.6834 0.4964; neighbours 4 O at 1.47–1.62 Å
O ×2 at 0.6296 0.0352 0.8472; neighbours 1 P at 1.49 Å, 1 Sn at 2.20 Å
O ×2 at 0.1855 0.0698 0.9390; neighbours 1 P at 1.49 Å, 1 Sn at 2.19 Å
O ×2 at 0.5721 0.3520 0.9841; neighbours 1 P at 1.48 Å, 2 Li at 1.95–1.99 Å
O ×2 at 0.9607 0.8342 0.7401; neighbours 1 P at 1.49 Å, 1 Sn at 2.11 Å
O ×2 at 0.8778 0.2432 0.8522; neighbours 2 P at 1.58–1.60 Å
O ×2 at 0.2917 0.8480 0.6737; neighbours 2 P at 1.57–1.62 Å
O ×2 at 0.8402 0.5344 0.8679; neighbours 1 P at 1.49 Å, 1 Li at 1.96 Å, 1 Sn at 2.68 Å
O ×2 at 0.2420 0.5284 0.5117; neighbours 1 P at 1.48 Å, 1 Li at 1.84 Å
O ×2 at 0.4812 0.6959 0.4286; neighbours 1 P at 1.47 Å, 1 Li at 1.84 Å
O ×2 at 0.7963 0.2363 0.1100; neighbours 2 P at 1.59 Å
O ×2 at 0.8616 0.2707 0.5956; neighbours 2 P at 1.59–1.60 Å
O ×2 at 0.1423 0.3755 0.7754; neighbours 1 P at 1.49 Å, 2 Li at 1.89–1.95 Å
Volume 259.2 Å³ per formula unit, formation energy -4392 kJ/mol

### Ce4Ge7
Space group Pmm2 (No. 25), 11 atoms in the conventional cell
Cell: a = 4.107 Å, b = 4.154 Å, c = 14.837 Å
Ce ×1 at 0.0000 0.5000 0.3730; neighbours 8 Ge at 3.00–3.13 Å, 8 Ce at 4.11–4.17 Å
Ce ×1 at 0.5000 0.0000 0.8809; neighbours 12 Ge at 3.19–3.38 Å, 8 Ce at 4.11–4.42 Å
Ce ×1 at 0.0000 0.0000 0.1332; neighbours 10 Ge at 3.11–3.23 Å, 8 Ce at 4.11–4.27 Å
Ce ×1 at 0.5000 0.5000 0.6179; neighbours 12 Ge at 3.17–3.49 Å, 8 Ce at 4.11–4.42 Å
Ge ×1 at 0.5000 0.0000 0.4288; neighbours 2 Ge at 2.55 Å, 6 Ce at 3.04–3.49 Å
Ge ×1 at 0.0000 0.5000 0.9673; neighbours 3 Ge at 2.48–2.56 Å, 6 Ce at 3.19–3.22 Å
Ge ×1 at 0.5000 0.5000 0.0607; neighbours 3 Ge at 2.45–2.48 Å, 6 Ce at 3.11–3.38 Å
Ge ×1 at 0.0000 0.0000 0.5311; neighbours 3 Ge at 2.52–2.55 Å, 6 Ce at 3.13–3.19 Å
Ge ×1 at 0.0000 0.5000 0.7946; neighbours 3 Ge at 2.50–2.56 Å, 6 Ce at 3.19–3.33 Å
Ge ×1 at 0.5000 0.5000 0.2256; neighbours 1 Ge at 2.45 Å, 6 Ce at 3.00–3.23 Å
Ge ×1 at 0.0000 0.0000 0.7009; neighbours 3 Ge at 2.50–2.52 Å, 6 Ce at 3.17–3.37 Å
Volume 253.1 Å³ per formula unit, formation energy -777 kJ/mol

### Mg2SiO4
Space group Fd-3m (No. 227), 56 atoms in the conventional cell, origin choice 2
Cell: a = 8.027 Å
Mg ×16 at 0.7500 0.7500 0.5000; neighbours 6 O at 2.05 Å
Si ×8 at 0.1250 0.6250 0.6250; neighbours 4 O at 1.66 Å
O ×32 at 0.4943 0.9943 0.2557; neighbours 1 Si at 1.66 Å, 3 Mg at 2.05 Å
Volume 64.7 Å³ per formula unit, formation energy -2151 kJ/mol

### K2TlAsCl6
Space group Fm-3m (No. 225), 40 atoms in the conventional cell
Cell: a = 10.761 Å
K ×8 at 0.7500 0.7500 0.2500; neighbours 12 Cl at 3.81 Å
Tl ×4 at 0.0000 0.0000 0.0000; neighbours 6 Cl at 2.92 Å
As ×4 at 0.5000 0.0000 0.0000; neighbours 6 Cl at 2.46 Å
Cl ×24 at 0.7290 0.0000 0.0000; neighbours 1 As at 2.46 Å, 1 Tl at 2.92 Å, 4 K at 3.81 Å
Volume 311.5 Å³ per formula unit, formation energy -1290 kJ/mol

### UH3CO6
Space group P-1 (No. 2), 22 atoms in the conventional cell
Cell: a = 5.534 Å, b = 6.096 Å, c = 7.715 Å, α = 94.50 °, β = 90.04 °, γ = 97.40 °
U ×2 at 0.3647 0.6492 0.2033; neighbours 7 O at 1.78–2.45 Å
H ×2 at 0.2074 0.2486 0.0021; neighbours 1 O at 0.97 Å
H ×2 at 0.6418 0.0980 0.3454; neighbours 1 O at 0.98 Å
H ×2 at 0.4717 0.1415 0.1859; neighbours 1 O at 0.99 Å
C ×2 at 0.0267 0.6145 0.5487; neighbours 2 O at 1.24–1.26 Å, 1 C at 1.53 Å
O ×2 at 0.6125 0.5833 0.3271; neighbours 1 U at 1.78 Å
O ×2 at 0.1252 0.7318 0.0788; neighbours 1 U at 1.78 Å
O ×2 at 0.1778 0.7534 0.4797; neighbours 1 C at 1.26 Å, 1 U at 2.45 Å
O ×2 at 0.0807 0.3550 0.3118; neighbours 1 C at 1.24 Å, 1 U at 2.43 Å
O ×2 at 0.3744 0.3062 0.0350; neighbours 1 H at 0.97 Å, 2 U at 2.35–2.38 Å
O ×2 at 0.5224 0.0285 0.2579; neighbours 2 H at 0.98 Å, 1 U at 2.37 Å
Volume 128.6 Å³ per formula unit, formation energy -2047 kJ/mol

### Mg14GaSi
Space group Pm (No. 6), 16 atoms in the conventional cell
Cell: a = 6.238 Å, b = 10.037 Å, c = 6.282 Å, β = 118.93 °
Mg ×1 at 0.3334 0.0000 0.1624; neighbours 12 Mg at 3.09–3.26 Å
Mg ×1 at 0.8348 0.0000 0.6635; neighbours 12 Mg at 3.07–3.28 Å
Mg ×1 at 0.3354 0.5000 0.6602; neighbours 1 Si at 2.92 Å, 8 Mg at 2.98–3.19 Å, 2 Ga at 2.99–3.25 Å
Mg ×1 at 0.3291 0.0000 0.6678; neighbours 12 Mg at 3.07–3.32 Å
Mg ×1 at 0.8518 0.5000 0.1430; neighbours 1 Si at 3.00 Å, 8 Mg at 3.04–3.19 Å, 2 Ga at 3.04–3.26 Å
Mg ×1 at 0.8330 0.0000 0.1667; neighbours 12 Mg at 3.10–3.19 Å
Mg ×2 at 0.1609 0.2738 0.8449; neighbours 10 Mg at 2.98–3.32 Å, 1 Ga at 3.00 Å, 1 Si at 3.03 Å
Mg ×2 at 0.6656 0.2629 0.3315; neighbours 1 Si at 2.91 Å, 1 Ga at 2.91 Å, 10 Mg at 3.11–3.21 Å
Mg ×2 at 0.1702 0.2531 0.3381; neighbours 1 Si at 3.03 Å, 11 Mg at 3.04–3.23 Å
Mg ×2 at 0.6625 0.2509 0.8310; neighbours 11 Mg at 3.04–3.23 Å, 1 Ga at 3.09 Å
Ga ×1 at 0.8030 0.5000 0.6370; neighbours 1 Si at 2.77 Å, 10 Mg at 2.91–3.26 Å
Si ×1 at 0.3614 0.5000 0.2081; neighbours 1 Ga at 2.77 Å, 8 Mg at 2.91–3.03 Å
Volume 344.2 Å³ per formula unit, formation energy 23 kJ/mol


Crystal structures (±0.05 eV per atom)

MgSnP2
Space group I-42d (No. 122), 16 atoms in the conventional cell
Cell: a = 5.862 Å, c = 11.406 Å
Mg ×4; neighbours 4 P at 2.53 Å
Sn ×4; neighbours 4 P at 2.50 Å
P ×8; neighbours 2 Sn at 2.50 Å, 2 Mg at 2.53 Å
Volume 98.0 Å³ per formula unit, formation energy -1.63 eV per formula unit

---

Mn7P2O16
Space group Pc (No. 7), 50 atoms in the conventional cell
Cell: a = 10.987 Å, b = 5.069 Å, c = 9.972 Å, β = 90.54 °
Mn ×2; neighbours 6 O at 1.86–2.43 Å, 3 Mn at 2.70–2.78 Å
Mn ×2; neighbours 5 O at 2.06–2.17 Å
Mn ×2; neighbours 6 O at 1.91–2.67 Å, 1 Mn at 2.78 Å
Mn ×2; neighbours 6 O at 1.75–2.42 Å, 1 Mn at 2.70 Å
Mn ×2; neighbours 6 O at 1.74–2.48 Å, 1 Mn at 2.75 Å
Mn ×2; neighbours 6 O at 1.73–2.46 Å
Mn ×2; neighbours 6 O at 1.72–2.46 Å
P ×2; neighbours 4 O at 1.53–1.56 Å
P ×2; neighbours 4 O at 1.52–1.58 Å
O ×2; neighbours 1 P at 1.54 Å, 2 Mn at 1.92–2.42 Å
O ×2; neighbours 1 P at 1.54 Å, 2 Mn at 1.94–2.48 Å
O ×2; neighbours 1 P at 1.53 Å, 2 Mn at 1.98–2.34 Å
O ×2; neighbours 1 P at 1.53 Å, 3 Mn at 2.00–2.67 Å
O ×2; neighbours 1 P at 1.53 Å, 2 Mn at 1.96–2.46 Å
O ×2; neighbours 1 P at 1.52 Å, 2 Mn at 1.96–2.46 Å
O ×2; neighbours 1 P at 1.56 Å, 2 Mn at 1.95–2.13 Å
O ×2; neighbours 1 P at 1.58 Å, 2 Mn at 1.97–2.02 Å
O ×2; neighbours 2 Mn at 1.75–1.81 Å
O ×2; neighbours 2 Mn at 1.74–1.82 Å
O ×2; neighbours 2 Mn at 1.72–1.90 Å
O ×2; neighbours 2 Mn at 1.73–1.89 Å
O ×2; neighbours 4 Mn at 1.87–2.13 Å
O ×2; neighbours 4 Mn at 1.94–2.10 Å
O ×2; neighbours 4 Mn at 1.86–2.23 Å
O ×2; neighbours 4 Mn at 1.87–2.24 Å
Volume 277.7 Å³ per formula unit, formation energy -49.66 eV per formula unit

---

Li4Cu3Fe5O16
Space group Cm (No. 8), 56 atoms in the conventional cell
Cell: a = 9.923 Å, b = 5.700 Å, c = 9.336 Å, β = 90.94 °
Li ×2; neighbours 4 O at 1.90–1.99 Å
Li ×2; neighbours 4 O at 1.76–1.88 Å
Li ×2; neighbours 4 O at 1.75–1.89 Å
Li ×2; neighbours 4 O at 1.86–2.01 Å
Fe ×2; neighbours 6 O at 1.95–2.10 Å
Fe ×2; neighbours 6 O at 1.84–1.91 Å
Fe ×2; neighbours 6 O at 1.87–2.17 Å
Fe ×4; neighbours 6 O at 1.82–1.93 Å
Cu ×4; neighbours 6 O at 1.93–2.02 Å
Cu ×2; neighbours 6 O at 1.95–2.00 Å
O ×4; neighbours 1 Li at 1.89 Å, 2 Fe at 1.89–1.95 Å, 1 Cu at 2.00 Å
O ×2; neighbours 1 Li at 1.86 Å, 2 Cu at 1.94 Å, 1 Fe at 1.99 Å
O ×2; neighbours 1 Fe at 1.84 Å, 2 Cu at 1.95 Å, 1 Li at 1.99 Å
O ×2; neighbours 1 Li at 1.75 Å, 1 Fe at 1.84 Å, 2 Cu at 1.93 Å
O ×2; neighbours 1 Li at 1.76 Å, 2 Fe at 1.88 Å, 1 Cu at 1.95 Å
O ×4; neighbours 2 Fe at 1.85–2.10 Å, 1 Li at 1.91 Å, 1 Cu at 2.02 Å
O ×2; neighbours 1 Li at 1.86 Å, 1 Fe at 1.87 Å, 2 Cu at 1.97 Å
O ×2; neighbours 1 Li at 1.89 Å, 3 Fe at 1.93–2.07 Å
O ×4; neighbours 2 Fe at 1.82–2.10 Å, 1 Li at 1.90 Å, 1 Cu at 2.00 Å
O ×2; neighbours 2 Fe at 1.88 Å, 1 Cu at 1.97 Å, 1 Li at 2.01 Å
O ×4; neighbours 1 Li at 1.88 Å, 2 Fe at 1.91–1.96 Å, 1 Cu at 2.02 Å
O ×2; neighbours 3 Fe at 1.91–2.17 Å, 1 Li at 1.95 Å
Volume 264.0 Å³ per formula unit, formation energy -37.66 eV per formula unit

---

LaPd5
Space group P6/mmm (No. 191), 6 atoms in the conventional cell
Cell: a = 5.299 Å, c = 4.433 Å
La ×1; neighbours 18 Pd at 3.06–3.45 Å, 2 La at 4.43 Å
Pd ×3; neighbours 8 Pd at 2.65–2.69 Å, 4 La at 3.45 Å
Pd ×2; neighbours 9 Pd at 2.69–3.06 Å, 3 La at 3.06 Å
Volume 107.8 Å³ per formula unit, formation energy -3.38 eV per formula unit


Polymorphs of LiSn2P5O16 (±4 kcal/mol)

a) Pc, 334.2 Å³ per formula unit, relative energy 41.4 kcal/mol; a = 5.047 Å, b = 7.087 Å, c = 18.694 Å, β = 91.8 °
   Li: 5 O at 1.99–2.32 Å
   Sn: 6 O at 2.05–2.65 Å
   P: 4 O at 1.49–1.62 Å
   O: 1 to 2 P at 1.49–1.62 Å, 0 to 1 Li at 1.99–2.32 Å, 0 to 1 Sn at 2.05–2.65 Å

b) Pc, 379.9 Å³ per formula unit, relative energy 0.0 kcal/mol; a = 7.279 Å, b = 10.708 Å, c = 10.353 Å, β = 109.7 °
   Li: 2 O at 1.79–1.83 Å
   Sn: 4 to 6 O at 1.99–2.61 Å
   P: 4 O at 1.45–1.62 Å
   O: 1 to 2 P at 1.45–1.62 Å, 0 to 1 Sn at 1.99–2.61 Å, 0 to 1 Li at 1.79–1.83 Å